Crystal structures (computed, from a machine-learned potential, ±1.5 kcal/mol per atom)

Na3CoF6
Space group Fm-3m (No. 225), 40 atoms in the conventional cell
Cell: a = 7.883 Å
Na ×8 at 0.7500 0.7500 0.2500; neighbours 12 F at 2.79 Å
Na ×4 at 0.0000 0.0000 0.5000; neighbours 6 F at 2.12 Å
Co ×4 at 0.0000 0.0000 0.0000; neighbours 6 F at 1.82 Å
F ×24 at 0.7306 0.0000 0.5000; neighbours 1 Co at 1.82 Å, 5 Na at 2.12–2.79 Å
Volume 122.5 Å³ per formula unit, formation energy -603 kcal/mol
Same arrangement of atoms: Rb3FeF6, K3ErF6, Cs3ErCl6, Cs3TmCl6

Th2Ir3Si3
Space group P4/mmm (No. 123), 8 atoms in the conventional cell
Cell: a = 2.893 Å, c = 20.110 Å
Th ×2 at 0.5000 0.5000 0.7574; neighbours 5 Ir at 2.64–3.91 Å, 8 Th at 2.89–4.09 Å, 1 Si at 2.90 Å
Si ×2 at 0.5000 0.5000 0.3869; neighbours 1 Ir at 2.27 Å, 1 Th at 2.90 Å
Si ×1 at 0.5000 0.5000 0.0000; neighbours 2 Ir at 2.24 Å
Ir ×2 at 0.5000 0.5000 0.1115; neighbours 1 Si at 2.24 Å, 5 Th at 2.64–3.91 Å, 4 Ir at 2.89 Å
Ir ×1 at 0.5000 0.5000 0.5000; neighbours 2 Si at 2.27 Å, 4 Ir at 2.89 Å
Volume 168.3 Å³ per formula unit, formation energy 178 kcal/mol
Same arrangement of atoms: Th2Ir3Ge3, Th2Pt3Si3

Sm2ZrS5
Space group Pnma (No. 62), 32 atoms in the conventional cell
Cell: a = 11.426 Å, b = 7.873 Å, c = 7.252 Å
Sm ×8 at 0.6764 0.4990 0.0343; neighbours 9 S at 2.84–3.72 Å
Zr ×4 at 0.5081 0.7500 0.5759; neighbours 7 S at 2.53–2.70 Å
S ×8 at 0.4126 0.9625 0.3327; neighbours 2 Zr at 2.53–2.66 Å, 3 Sm at 2.86–3.72 Å
S ×4 at 0.6853 0.7500 0.3403; neighbours 1 Zr at 2.65 Å, 4 Sm at 2.88–2.97 Å
S ×4 at 0.5037 0.7500 0.9477; neighbours 1 Zr at 2.70 Å, 4 Sm at 2.85–2.86 Å
S ×4 at 0.2907 0.7500 0.6813; neighbours 1 Zr at 2.60 Å, 4 Sm at 2.84–2.87 Å
Volume 163.1 Å³ per formula unit, formation energy -406 kcal/mol